## Crystal structures (computed, ±5 kJ/mol per atom)

WS2
Space group C2 (No. 5), 12 atoms in the conventional cell
Cell: a = 10.238 Å, b = 5.499 Å, c = 5.060 Å, β = 113.34 °
W ×4 at 0.8967 0.8976 0.1012; neighbours 4 S at 2.23–2.39 Å, 1 W at 2.69 Å
S ×2 at 0.0000 0.5626 0.0000; neighbours 2 W at 2.28 Å
S ×4 at 0.7447 0.1286 0.7507; neighbours 2 W at 2.23–2.39 Å
S ×2 at 0.0000 0.1342 0.5000; neighbours 2 W at 2.28 Å
Volume 65.4 Å³ per formula unit, formation energy -33 kJ/mol

Na9Zn10Nb2P3S15O72
Space group P1 (No. 1), 111 atoms in the conventional cell
Cell: a = 8.600 Å, b = 8.607 Å, c = 21.811 Å, α = 90.50 °, β = 90.81 °, γ = 119.36 °
Na: neighbours 5 to 8 O at 2.26–3.03 Å
Nb: neighbours 6 O at 1.84–2.04 Å
Zn: neighbours 5 to 6 O at 1.90–2.27 Å
P: neighbours 4 O at 1.49–1.64 Å
S: neighbours 4 O at 1.44–1.55 Å
O: neighbours 0 to 1 P at 1.49–1.64 Å, 0 to 1 Zn at 1.90–2.27 Å, 0 to 2 Na at 2.26–3.03 Å, 0 to 1 S at 1.44–1.55 Å, 0 to 1 Nb at 1.84–2.04 Å
Volume 1406.8 Å³ per formula unit, formation energy -20759 kJ/mol

Ca2ScVO6
Space group Fm-3m (No. 225), 40 atoms in the conventional cell
Cell: a = 7.749 Å
Ca ×8 at 0.7500 0.7500 0.2500; neighbours 12 O at 2.74 Å
Sc ×4 at 0.0000 0.5000 0.5000; neighbours 6 O at 2.03 Å
V ×4 at 0.5000 0.0000 0.0000; neighbours 6 O at 1.85 Å
O ×24 at 0.2614 0.0000 0.0000; neighbours 1 V at 1.85 Å, 1 Sc at 2.03 Å, 4 Ca at 2.74 Å
Volume 116.3 Å³ per formula unit, formation energy -3033 kJ/mol
Same arrangement of atoms: Cs2RbLuCl6, Ca2HfTiO6, K2TlHgF6, LiBa2IO6

Na3Ni5O8
Space group P1 (No. 1), 32 atoms in the conventional cell
Cell: a = 5.823 Å, b = 5.944 Å, c = 10.134 Å, α = 91.43 °, β = 98.48 °, γ = 119.18 °
Na ×1 at 0.7505 0.6298 0.2463; neighbours 6 O at 2.25–2.35 Å
Na ×1 at 0.7442 0.3659 0.7485; neighbours 6 O at 2.23–2.26 Å
Na ×1 at 0.2530 0.6318 0.2514; neighbours 6 O at 2.23–2.27 Å
Na ×1 at 0.7509 0.1344 0.2505; neighbours 6 O at 2.24–2.30 Å
Na ×1 at 0.2551 0.3737 0.7505; neighbours 6 O at 2.23–2.29 Å
Na ×1 at 0.2441 0.8612 0.7527; neighbours 6 O at 2.27–2.36 Å
Ni ×1 at 0.5012 0.7511 0.0040; neighbours 6 O at 2.02–2.15 Å
Ni ×1 at 0.0006 0.7517 0.0010; neighbours 6 O at 1.88–2.09 Å
Ni ×1 at 0.5005 0.5006 0.5003; neighbours 6 O at 1.89–2.14 Å
Ni ×1 at 0.4979 0.2475 0.9959; neighbours 6 O at 2.00–2.16 Å
Ni ×1 at 0.0001 0.5004 0.5000; neighbours 6 O at 2.08–2.18 Å
Ni ×1 at 0.5000 0.9999 0.4997; neighbours 6 O at 1.90–2.10 Å
Ni ×1 at 0.9992 0.2484 0.9997; neighbours 6 O at 1.88–1.93 Å
Ni ×1 at 0.2539 0.1345 0.2501; neighbours 6 O at 2.09–2.20 Å
Ni ×1 at 0.7497 0.8702 0.7504; neighbours 6 O at 2.08–2.20 Å
Ni ×1 at 0.0002 0.0000 0.4999; neighbours 6 O at 1.90–2.09 Å
O ×1 at 0.8461 0.6792 0.6088; neighbours 4 Ni at 1.90–2.11 Å, 2 Na at 2.26 Å
O ×1 at 0.6583 0.5920 0.8932; neighbours 4 Ni at 1.88–2.16 Å, 2 Na at 2.23–2.28 Å
O ×1 at 0.8724 0.4211 0.1000; neighbours 3 Ni at 1.88–2.08 Å, 3 Na at 2.24–2.31 Å
O ×1 at 0.3902 0.6811 0.6094; neighbours 4 Ni at 1.90–2.10 Å, 2 Na at 2.25–2.27 Å
O ×1 at 0.1187 0.5477 0.9056; neighbours 3 Ni at 1.91–2.02 Å, 3 Na at 2.25–2.36 Å
O ×1 at 0.6104 0.3216 0.3905; neighbours 4 Ni at 1.90–2.10 Å, 2 Na at 2.25–2.28 Å
O ×1 at 0.3441 0.4099 0.1075; neighbours 4 Ni at 1.89–2.15 Å, 2 Na at 2.23–2.28 Å
O ×1 at 0.8581 0.1598 0.6062; neighbours 4 Ni at 1.93–2.20 Å, 2 Na at 2.24–2.27 Å
O ×1 at 0.1552 0.3217 0.3921; neighbours 4 Ni at 1.89–2.10 Å, 2 Na at 2.26–2.28 Å
O ×1 at 0.6533 0.0601 0.8917; neighbours 4 Ni at 1.90–2.10 Å, 2 Na at 2.26–2.29 Å
O ×1 at 0.9006 0.9614 0.1056; neighbours 4 Ni at 1.93–2.10 Å, 2 Na at 2.27–2.35 Å
O ×1 at 0.6453 0.8404 0.4001; neighbours 3 Ni at 1.90–2.12 Å, 3 Na at 2.26–2.30 Å
O ×1 at 0.3547 0.1577 0.5997; neighbours 3 Ni at 1.90–2.14 Å, 3 Na at 2.26–2.29 Å
O ×1 at 0.1057 0.0659 0.8885; neighbours 4 Ni at 1.91–2.09 Å, 2 Na at 2.23–2.29 Å
O ×1 at 0.1416 0.8417 0.3923; neighbours 4 Ni at 1.93–2.20 Å, 2 Na at 2.23–2.25 Å
O ×1 at 0.3440 0.9375 0.1078; neighbours 4 Ni at 1.88–2.11 Å, 2 Na at 2.26–2.30 Å
Volume 150.5 Å³ per formula unit, formation energy -2076 kJ/mol

Hf2MnRh
Space group Fm-3m (No. 225), 16 atoms in the conventional cell
Cell: a = 6.386 Å
Hf ×8 at 0.2500 0.7500 0.7500; neighbours 4 Rh at 2.77 Å, 4 Mn at 2.77 Å, 6 Hf at 3.19 Å
Mn ×4 at 0.5000 0.5000 0.5000; neighbours 8 Hf at 2.77 Å, 6 Rh at 3.19 Å
Rh ×4 at 0.5000 0.0000 0.5000; neighbours 8 Hf at 2.77 Å, 6 Mn at 3.19 Å
Volume 65.1 Å³ per formula unit, formation energy -211 kJ/mol
Same arrangement of atoms: MgGd2Ru, LiSc2Pd, TiPd2Zn, Ti2CoRh

LuRu2Si2
Space group I4/mmm (No. 139), 10 atoms in the conventional cell
Cell: a = 4.132 Å, c = 9.354 Å
Lu ×2 at 0.0000 0.0000 0.0000; neighbours 8 Ru at 3.12 Å, 10 Si at 3.17–3.46 Å, 4 Lu at 4.13 Å
Si ×4 at 0.5000 0.5000 0.1303; neighbours 4 Ru at 2.35 Å, 1 Si at 2.44 Å, 5 Lu at 3.17–3.46 Å
Ru ×4 at 0.5000 0.0000 0.2500; neighbours 4 Si at 2.35 Å, 4 Ru at 2.92 Å, 4 Lu at 3.12 Å
Volume 79.9 Å³ per formula unit, formation energy -416 kJ/mol
Same arrangement of atoms: TbOs2Si2, LaCu2Si2, CeRu2Si2, NpFe2Si2

Co3B7BrO13
Space group Pca2_1 (No. 29), 96 atoms in the conventional cell
Cell: a = 8.532 Å, b = 8.531 Å, c = 12.081 Å
Co ×4 at 0.5132 0.4706 0.9970; neighbours 4 O at 2.04–2.08 Å, 1 Br at 2.64 Å
Co ×4 at 0.0149 0.9703 0.9993; neighbours 4 O at 2.02–2.08 Å, 1 Br at 2.65 Å
Co ×4 at 0.2397 0.7527 0.2736; neighbours 4 O at 2.01–2.08 Å, 1 Br at 2.63 Å
B ×4 at 0.2470 0.4033 0.8291; neighbours 4 O at 1.44–1.55 Å
B ×4 at 0.7567 0.7467 0.5020; neighbours 4 O at 1.45–1.49 Å
B ×4 at 0.4552 0.2505 0.6487; neighbours 3 O at 1.37 Å
B ×4 at 0.2469 0.0979 0.8295; neighbours 4 O at 1.45–1.55 Å
B ×4 at 0.9977 0.4967 0.2494; neighbours 4 O at 1.45–1.49 Å
B ×4 at 0.4047 0.2504 0.1773; neighbours 4 O at 1.44–1.54 Å
B ×4 at 0.4979 0.9968 0.2497; neighbours 4 O at 1.45–1.49 Å
Br ×4 at 0.2685 0.7488 0.4904; neighbours 3 Co at 2.63 Å
O ×4 at 0.6774 0.8633 0.4331; neighbours 2 B at 1.45–1.46 Å, 1 Co at 2.04 Å
O ×4 at 0.4115 0.4411 0.8443; neighbours 2 B at 1.45 Å, 1 Co at 2.05 Å
O ×4 at 0.5384 0.5894 0.1459; neighbours 2 B at 1.37–1.49 Å, 1 Co at 2.08 Å
O ×4 at 0.5324 0.3378 0.2285; neighbours 2 B at 1.46 Å, 1 Co at 2.01 Å
O ×4 at 0.6179 0.8296 0.0650; neighbours 2 B at 1.37–1.49 Å, 1 Co at 2.08 Å
O ×4 at 0.8578 0.6739 0.0753; neighbours 2 B at 1.45 Å, 1 Co at 2.04 Å
O ×4 at 0.4581 0.8299 0.2254; neighbours 2 B at 1.37–1.49 Å, 1 Co at 2.06 Å
O ×4 at 0.6684 0.4732 0.7702; neighbours 2 B at 1.44–1.45 Å, 1 Co at 2.08 Å
O ×4 at 0.5886 0.9588 0.8484; neighbours 2 B at 1.45 Å, 1 Co at 2.02 Å
O ×4 at 0.6712 0.6261 0.9343; neighbours 2 B at 1.45 Å, 1 Co at 2.04 Å
O ×4 at 0.3354 0.9820 0.7687; neighbours 2 B at 1.45 Å, 1 Co at 2.06 Å
O ×4 at 0.9494 0.9093 0.1552; neighbours 2 B at 1.44 Å, 1 Co at 2.03 Å
O ×4 at 0.2679 0.2499 0.2606; neighbours 3 B at 1.54 Å
Volume 219.8 Å³ per formula unit, formation energy -5457 kJ/mol

Eu2GeS4
Space group P2_1/m (No. 11), 14 atoms in the conventional cell
Cell: a = 6.630 Å, b = 6.579 Å, c = 8.111 Å, β = 108.19 °
Eu ×2 at 0.7218 0.2500 0.5542; neighbours 8 S at 2.94–3.49 Å
Eu ×2 at 0.7657 0.2500 0.0669; neighbours 8 S at 2.96–3.43 Å
Ge ×2 at 0.2735 0.2500 0.6997; neighbours 4 S at 2.20 Å
S ×2 at 0.0965 0.2500 0.4209; neighbours 1 Ge at 2.20 Å, 4 Eu at 3.00–3.49 Å
S ×2 at 0.0810 0.2500 0.8769; neighbours 1 Ge at 2.20 Å, 4 Eu at 2.94–3.43 Å
S ×4 at 0.4967 0.5062 0.7604; neighbours 1 Ge at 2.20 Å, 4 Eu at 2.98–3.07 Å
Volume 168.1 Å³ per formula unit, formation energy -1115 kJ/mol